Crystal structures (computed, from a machine-learned potential, ±0.07 eV per atom)

Bi6Br7
Space group Pnnm (No. 58), 104 atoms in the conventional cell
Cell: a = 15.455 Å, b = 23.488 Å, c = 9.054 Å
Bi ×8 at 0.3400 0.3038 0.8221; neighbours 3 Br at 3.32–3.53 Å
Bi ×8 at 0.2810 0.4505 0.8151; neighbours 3 Br at 3.26–3.49 Å
Bi ×8 at 0.1549 0.3484 0.7402; neighbours 3 Br at 3.39–3.46 Å
Bi ×4 at 0.1090 0.4309 0.0000; neighbours 4 Br at 3.43 Å
Bi ×4 at 0.4324 0.4010 0.0000; neighbours 4 Br at 3.56–3.57 Å
Bi ×4 at 0.1695 0.2635 0.0000; neighbours 5 Br at 3.36–3.47 Å
Bi ×4 at 0.4045 0.0905 0.0000; neighbours 8 Br at 2.79–3.32 Å
Bi ×4 at 0.8121 0.3559 0.0000; neighbours 7 Br at 2.74–3.16 Å
Bi ×4 at 0.0437 0.0907 0.0000; neighbours 6 Br at 2.74–3.01 Å
Br ×8 at 0.2889 0.1665 0.8104; neighbours 4 Bi at 2.88–3.40 Å
Br ×8 at 0.0574 0.1688 0.7759; neighbours 4 Bi at 2.74–3.56 Å
Br ×8 at 0.4184 0.0563 0.6922; neighbours 4 Bi at 2.91–3.45 Å
Br ×4 at 0.5000 0.5000 0.7232; neighbours 4 Bi at 3.01–3.57 Å
Br ×4 at 0.5844 0.0508 0.0000; neighbours 4 Bi at 2.93–3.39 Å
Br ×4 at 0.8657 0.1145 0.0000; neighbours 5 Bi at 2.81–3.51 Å
Br ×4 at 0.7097 0.2588 0.0000; neighbours 3 Bi at 2.78–3.43 Å
Br ×4 at 0.6645 0.4360 0.0000; neighbours 3 Bi at 2.96–3.26 Å
Br ×4 at 0.4933 0.1941 0.0000; neighbours 3 Bi at 2.79–3.46 Å
Br ×4 at 0.2191 0.0362 0.0000; neighbours 4 Bi at 3.00–3.49 Å
Br ×4 at 0.9551 0.2867 0.0000; neighbours 2 Bi at 2.74–3.36 Å
Volume 410.8 Å³ per formula unit, formation energy −6.24 eV per formula unit

Dy2Ni3B6
Space group Cmmm (No. 65), 22 atoms in the conventional cell
Cell: a = 7.680 Å, b = 8.666 Å, c = 3.456 Å
Dy ×4 at 0.0000 0.2232 0.0000; neighbours 12 B at 2.73 Å, 6 Ni at 2.87–2.96 Å, 6 Dy at 3.46–4.80 Å
Ni ×2 at 0.0000 0.5000 0.5000; neighbours 4 B at 2.23 Å, 4 Ni at 2.44 Å, 4 Dy at 2.96 Å
Ni ×4 at 0.7247 0.0000 0.0000; neighbours 6 B at 2.13–2.17 Å, 2 Ni at 2.44 Å, 4 Dy at 2.87–2.95 Å
B ×8 at 0.7358 0.8497 0.5000; neighbours 2 B at 1.74 Å, 3 Ni at 2.17–2.23 Å, 4 Dy at 2.73 Å
B ×4 at 0.8862 0.0000 0.5000; neighbours 3 B at 1.74 Å, 2 Ni at 2.13 Å, 4 Dy at 2.74 Å
Volume 115.0 Å³ per formula unit, formation energy −6.50 eV per formula unit

AcRh2Pb
Space group Fm-3m (No. 225), 16 atoms in the conventional cell
Cell: a = 6.944 Å
Ac ×4 at 0.5000 0.0000 0.0000; neighbours 8 Rh at 3.01 Å, 6 Pb at 3.47 Å, 12 Ac at 4.91 Å
Rh ×8 at 0.7500 0.7500 0.2500; neighbours 4 Pb at 3.01 Å, 4 Ac at 3.01 Å, 6 Rh at 3.47 Å
Pb ×4 at 0.5000 0.0000 0.5000; neighbours 8 Rh at 3.01 Å, 6 Ac at 3.47 Å
Volume 83.7 Å³ per formula unit, formation energy −1.37 eV per formula unit